Crystal structure (computed, machine-learned potential, ±3 kJ/mol per atom)

Lu4B6O15
Space group R3 (No. 146), 75 atoms in the conventional cell
Cell: a = 13.295 Å, c = 6.809 Å
Lu ×9 at 0.1172 0.7105 0.6042; neighbours 6 O at 2.16–2.34 Å
Lu ×3 at 0.0000 0.0000 0.0074; neighbours 6 O at 2.11–2.29 Å
B ×9 at 0.7904 0.2812 0.0117; neighbours 3 O at 1.38 Å
B ×9 at 0.0440 0.8516 0.3499; neighbours 3 O at 1.36–1.40 Å
O ×9 at 0.1882 0.6475 0.8319; neighbours 1 B at 1.37 Å, 2 Lu at 2.11–2.19 Å
O ×9 at 0.1149 0.8501 0.7650; neighbours 1 B at 1.38 Å, 2 Lu at 2.17–2.21 Å
O ×9 at 0.0143 0.7399 0.3917; neighbours 1 B at 1.36 Å, 2 Lu at 2.16–2.34 Å
O ×9 at 0.7705 0.2792 0.8110; neighbours 2 B at 1.39 Å
O ×9 at 0.8158 0.3772 0.1264; neighbours 1 B at 1.39 Å, 2 Lu at 2.24–2.29 Å
Volume 347.4 Å³ per formula unit, formation energy -7633 kJ/mol


Crystal structure (±0.05 eV per atom)

MgHg2
Space group C2/c (No. 15), 12 atoms in the conventional cell
Cell: a = 8.838 Å, b = 5.046 Å, c = 6.638 Å, β = 122.85 °
Mg ×4; neighbours 10 Hg at 2.92–3.24 Å, 2 Mg at 3.49 Å
Hg ×8; neighbours 5 Hg at 2.91–3.25 Å, 5 Mg at 2.92–3.24 Å
Volume 62.2 Å³ per formula unit, formation energy -0.65 eV per formula unit